Relaxed crystal structures (computed, ±0.05 eV/atom)

SmGdMn2Ni8
Space group Pmm2 (No. 25), 12 atoms in the conventional cell
Cell: a = 3.954 Å, b = 5.008 Å, c = 8.673 Å
Sm ×1 at 0.5000 0.0000 0.4999
Gd ×1 at 0.5000 0.5000 0.0001
Mn ×1 at 0.5000 0.5000 0.3333
Mn ×1 at 0.5000 0.0000 0.8334
Ni ×1 at 0.5000 0.0000 0.1663
Ni ×1 at 0.5000 0.5000 0.6671
Ni ×1 at 0.0000 0.0000 0.0030
Ni ×1 at 0.0000 0.5000 0.5034
Ni ×2 at 0.0000 0.7538 0.2471
Ni ×2 at 0.0000 0.2558 0.7497
Volume 171.7 Å³ per formula unit, formation energy -0.263 eV/atom

CrN6I7
Space group P1 (No. 1), 14 atoms in the conventional cell
Cell: a = 4.815 Å, b = 8.375 Å, c = 13.009 Å, α = 76.77 °, β = 84.38 °, γ = 73.38 °
Cr ×1 at 0.8851 0.0106 0.0082
I ×1 at 0.8957 0.8202 0.3297
I ×1 at 0.9048 0.3125 0.6183
I ×1 at 0.5232 0.5707 0.4944
I ×1 at 0.4522 0.2871 0.0011
I ×1 at 0.1349 0.0377 0.1788
I ×1 at 0.3767 0.0068 0.7786
I ×1 at 0.6642 0.6241 0.0372
N ×1 at 0.2141 0.3484 0.3234
N ×1 at 0.1619 0.6191 0.7665
N ×1 at 0.4476 0.3138 0.3033
N ×1 at 0.9703 0.6815 0.7183
N ×1 at 0.1081 0.0272 0.9032
N ×1 at 0.7611 0.8404 0.0391
Volume 489.1 Å³ per formula unit, formation energy 0.234 eV/atom

Sr2NiPrO6
Space group Fm-3m (No. 225), 40 atoms in the conventional cell
Cell: a = 8.005 Å
Sr ×8 at 0.7500 0.7500 0.2500
Pr ×4 at 0.0000 0.0000 0.5000
Ni ×4 at 0.0000 0.5000 0.5000
O ×24 at 0.7333 0.0000 0.5000
Volume 128.2 Å³ per formula unit, formation energy -2.538 eV/atom

La3Zn
Space group I4/mmm (No. 139), 8 atoms in the conventional cell
Cell: a = 4.870 Å, c = 10.150 Å
La ×4 at 0.5000 0.0000 0.7500
La ×2 at 0.5000 0.5000 0.0000
Zn ×2 at 0.0000 0.0000 0.0000
Volume 120.3 Å³ per formula unit, formation energy -0.038 eV/atom

LaNiGe2
Space group Cmcm (No. 63), 16 atoms in the conventional cell
Cell: a = 4.282 Å, b = 16.817 Å, c = 4.221 Å
La ×4 at 0.0000 0.6081 0.2500
Ni ×4 at 0.5000 0.6827 0.7500
Ge ×4 at 0.5000 0.7499 0.2500
Ge ×4 at 0.5000 0.5430 0.7500
Volume 76.0 Å³ per formula unit, formation energy -0.847 eV/atom

K2UAs2O9
Space group Pmmn (No. 59), 56 atoms in the conventional cell, origin choice 2
Cell: a = 12.521 Å, b = 13.307 Å, c = 5.517 Å
K ×4 at 0.7500 0.0838 0.4902
K ×4 at 0.9195 0.7500 0.5206
U ×4 at 0.0000 0.5000 0.0000
As ×4 at 0.2500 0.1310 0.9620
As ×4 at 0.1214 0.7500 0.9881
O ×8 at 0.5726 0.0178 0.7241
O ×8 at 0.6418 0.9200 0.1700
O ×4 at 0.1253 0.7500 0.2838
O ×8 at 0.0652 0.8505 0.8543
O ×2 at 0.2500 0.7500 0.8568
O ×4 at 0.2500 0.1387 0.2566
O ×2 at 0.7500 0.7500 0.1772
Volume 229.8 Å³ per formula unit, formation energy -2.266 eV/atom

* * *

Relaxed crystal structures (±0.05 eV per atom)

### TiVO4
Space group Cm (No. 8), 12 atoms in the conventional cell
Cell: a = 10.065 Å, b = 3.823 Å, c = 3.707 Å, β = 110.63 °
Ti ×2 at 0.7602 0.5000 0.7397; neighbours 6 O at 1.88–2.14 Å
V ×2 at 0.9958 0.0000 0.0451; neighbours 6 O at 1.70–2.07 Å
O ×2 at 0.9596 0.5000 0.9475; neighbours 1 Ti at 1.88 Å, 2 V at 1.96 Å
O ×2 at 0.5328 0.5000 0.5295; neighbours 2 V at 1.70–2.07 Å, 1 Ti at 2.14 Å
O ×2 at 0.7944 0.0000 0.7896; neighbours 1 V at 1.91 Å, 2 Ti at 1.94 Å
O ×2 at 0.7072 0.5000 0.1986; neighbours 2 Ti at 1.89–1.95 Å, 1 V at 2.00 Å
Volume 66.8 Å³ per formula unit, formation energy -17.14 eV per formula unit

### Ba3Br2O2
Space group P2_1/c (No. 14), 56 atoms in the conventional cell
Cell: a = 12.061 Å, b = 10.521 Å, c = 14.070 Å, β = 111.21 °
Ba ×4 at 0.0260 0.8127 0.1380; neighbours 2 O at 2.40–2.48 Å, 4 Br at 3.24–3.82 Å
Ba ×4 at 0.1036 0.4129 0.1201; neighbours 3 O at 2.52–2.65 Å, 4 Br at 3.37–3.85 Å
Ba ×4 at 0.1956 0.1047 0.3402; neighbours 3 O at 2.48–2.59 Å, 3 Br at 3.39–3.76 Å
Ba ×4 at 0.3279 0.4711 0.4297; neighbours 3 O at 2.51–2.62 Å, 4 Br at 3.49–3.68 Å
Ba ×4 at 0.4384 0.9341 0.2283; neighbours 2 O at 2.47–2.49 Å, 5 Br at 3.23–4.31 Å
Ba ×4 at 0.5679 0.1542 0.4825; neighbours 3 O at 2.50–2.61 Å, 4 Br at 3.34–4.02 Å
Br ×4 at 0.1467 0.7616 0.3896; neighbours 5 Ba at 3.35–3.76 Å
Br ×4 at 0.1627 0.0572 0.0932; neighbours 6 Ba at 3.24–3.85 Å
Br ×4 at 0.3243 0.6391 0.2150; neighbours 6 Ba at 3.37–3.82 Å
Br ×4 at 0.3577 0.2994 0.0813; neighbours 7 Ba at 3.23–4.31 Å
O ×4 at 0.0344 0.1012 0.4213; neighbours 4 Ba at 2.40–2.62 Å
O ×4 at 0.1483 0.3380 0.3101; neighbours 4 Ba at 2.48–2.65 Å
O ×4 at 0.3983 0.0180 0.3765; neighbours 4 Ba at 2.47–2.61 Å
O ×4 at 0.5225 0.3863 0.4300; neighbours 4 Ba at 2.49–2.61 Å
Volume 208.1 Å³ per formula unit, formation energy -19.09 eV per formula unit

### LuGaO3
Space group P6_3/mmc (No. 194), 10 atoms in the conventional cell
Cell: a = 3.427 Å, c = 11.619 Å
Lu ×2 at 0.0000 0.0000 0.5000; neighbours 8 O at 2.22–2.90 Å
Ga ×2 at 0.6667 0.3333 0.7500; neighbours 5 O at 1.90–1.98 Å
O ×4 at 0.6667 0.3333 0.5867; neighbours 1 Ga at 1.90 Å, 3 Lu at 2.22 Å
O ×2 at 0.0000 0.0000 0.7500; neighbours 3 Ga at 1.98 Å, 2 Lu at 2.90 Å
Volume 59.1 Å³ per formula unit, formation energy -15.62 eV per formula unit

### Na3Zn4Nb8P15S3O72
Space group P1 (No. 1), 105 atoms in the conventional cell
Cell: a = 8.582 Å, b = 8.594 Å, c = 22.192 Å, α = 89.91 °, β = 89.80 °, γ = 60.17 °
Na: neighbours 6 O at 2.27–2.90 Å
Nb: neighbours 6 O at 1.89–2.06 Å
Zn: neighbours 6 O at 1.98–2.25 Å
P: neighbours 4 O at 1.47–1.59 Å
S: neighbours 4 O at 1.43–1.52 Å
O: neighbours 0 to 1 P at 1.47–1.59 Å, 0 to 1 Nb at 1.89–2.06 Å, 0 to 1 Zn at 1.98–2.25 Å, 0 to 1 S at 1.43–1.52 Å, 0 to 1 Na at 2.27–2.90 Å
Volume 1419.8 Å³ per formula unit, formation energy -257.37 eV per formula unit

### MgV4Sb2P6O24
Space group P1 (No. 1), 37 atoms in the conventional cell
Cell: a = 8.458 Å, b = 8.504 Å, c = 9.085 Å, α = 63.59 °, β = 66.74 °, γ = 61.58 °
Mg ×1 at 0.5579 0.6106 0.1636; neighbours 4 O at 1.89–2.03 Å
V ×1 at 0.1545 0.1404 0.5428; neighbours 6 O at 1.93–2.11 Å
V ×1 at 0.3169 0.3601 0.9901; neighbours 6 O at 1.87–2.37 Å
V ×1 at 0.7771 0.7232 0.7984; neighbours 6 O at 2.13–2.24 Å, 1 V at 2.74 Å
V ×1 at 0.8457 0.8492 0.4530; neighbours 6 O at 2.05–2.19 Å, 1 V at 2.74 Å
Sb ×1 at 0.9380 0.9772 0.0757; neighbours 3 O at 2.02–2.04 Å
Sb ×1 at 0.4765 0.4685 0.6128; neighbours 3 O at 2.00–2.02 Å
P ×1 at 0.7647 0.0656 0.7509; neighbours 4 O at 1.50–1.60 Å
P ×1 at 0.0753 0.4357 0.7296; neighbours 4 O at 1.48–1.61 Å
P ×1 at 0.4555 0.7501 0.7722; neighbours 4 O at 1.49–1.60 Å
P ×1 at 0.5225 0.2258 0.2769; neighbours 4 O at 1.50–1.59 Å
P ×1 at 0.9564 0.5413 0.2310; neighbours 4 O at 1.49–1.61 Å
P ×1 at 0.2209 0.9693 0.2662; neighbours 4 O at 1.50–1.60 Å
O ×1 at 0.2342 0.1454 0.1197; neighbours 1 P at 1.52 Å, 1 V at 1.97 Å
O ×1 at 0.4959 0.2998 0.0982; neighbours 1 P at 1.53 Å, 1 V at 1.87 Å
O ×1 at 0.8991 0.1625 0.6862; neighbours 1 P at 1.50 Å, 1 V at 2.00 Å
O ×1 at 0.1116 0.5507 0.0659; neighbours 1 P at 1.56 Å, 1 V at 1.87 Å
O ×1 at 0.7522 0.9990 0.6263; neighbours 1 P at 1.53 Å, 2 V at 2.13 Å
O ×1 at 0.5658 0.2229 0.7900; neighbours 1 P at 1.60 Å, 1 Sb at 2.00 Å, 1 V at 2.37 Å
O ×1 at 0.1653 0.2829 0.6532; neighbours 1 P at 1.48 Å, 1 V at 1.93 Å
O ×1 at 0.2432 0.4293 0.7762; neighbours 1 P at 1.61 Å, 1 Sb at 2.02 Å, 1 V at 2.03 Å
O ×1 at 0.4078 0.1123 0.4065; neighbours 1 P at 1.50 Å, 1 V at 1.96 Å
O ×1 at 0.4339 0.5619 0.7994; neighbours 1 P at 1.60 Å, 1 Sb at 2.02 Å, 1 V at 2.13 Å
O ×1 at 0.7309 0.0828 0.2578; neighbours 1 P at 1.59 Å, 1 Sb at 2.04 Å, 1 V at 2.10 Å
O ×1 at 0.0308 0.3918 0.3802; neighbours 1 P at 1.49 Å, 1 V at 2.03 Å
O ×1 at 0.0163 0.6378 0.6086; neighbours 1 P at 1.53 Å, 2 V at 2.05–2.13 Å
O ×1 at 0.2798 0.9087 0.7344; neighbours 1 P at 1.49 Å, 1 V at 2.11 Å
O ×1 at 0.5057 0.3843 0.3230; neighbours 1 P at 1.51 Å, 1 Mg at 1.95 Å
O ×1 at 0.6348 0.7443 0.6345; neighbours 1 P at 1.53 Å, 2 V at 2.14–2.16 Å
O ×1 at 0.7921 0.5379 0.2090; neighbours 1 P at 1.50 Å, 1 Mg at 1.93 Å
O ×1 at 0.8975 0.7416 0.2525; neighbours 1 P at 1.61 Å, 1 Sb at 2.02 Å, 1 V at 2.19 Å
O ×1 at 0.3983 0.8004 0.2671; neighbours 1 P at 1.50 Å, 1 Mg at 1.89 Å
O ×1 at 0.1398 0.9941 0.4399; neighbours 1 P at 1.52 Å, 1 V at 1.93 Å
O ×1 at 0.9191 0.4228 0.8852; neighbours 1 P at 1.51 Å, 1 V at 2.15 Å
O ×1 at 0.0725 0.9178 0.2472; neighbours 1 P at 1.60 Å, 1 Sb at 2.03 Å, 1 V at 2.19 Å
O ×1 at 0.5003 0.7236 0.9331; neighbours 1 P at 1.55 Å, 1 Mg at 2.03 Å, 1 V at 2.17 Å
O ×1 at 0.7898 0.9000 0.9140; neighbours 1 P at 1.53 Å, 1 V at 2.24 Å
Volume 500.6 Å³ per formula unit, formation energy -86.64 eV per formula unit

### Co5Ni3Al18
Space group Cm (No. 8), 52 atoms in the conventional cell
Cell: a = 12.085 Å, b = 4.049 Å, c = 15.192 Å, β = 105.87 °
Al ×2 at 0.6792 0.0000 0.2718; neighbours 1 Ni at 2.44 Å, 3 Co at 2.49–2.75 Å, 9 Al at 2.65–2.95 Å
Al ×2 at 0.1810 0.5000 0.7720; neighbours 1 Ni at 2.42 Å, 3 Co at 2.46–2.76 Å, 9 Al at 2.64–2.98 Å
Al ×2 at 0.8188 0.5000 0.2272; neighbours 4 Co at 2.42–2.77 Å, 9 Al at 2.64–2.93 Å
Al ×2 at 0.3191 0.0000 0.7290; neighbours 1 Ni at 2.45 Å, 3 Co at 2.47–2.75 Å, 9 Al at 2.63–2.96 Å
Al ×2 at 0.0049 0.5000 0.3675; neighbours 1 Ni at 2.39 Å, 2 Co at 2.45 Å, 7 Al at 2.62–2.87 Å
Al ×2 at 0.0043 0.5000 0.8684; neighbours 1 Ni at 2.37 Å, 2 Co at 2.45 Å, 7 Al at 2.63–2.90 Å
Al ×2 at 0.9958 0.5000 0.1280; neighbours 3 Co at 2.37–2.45 Å, 7 Al at 2.59–2.93 Å
Al ×2 at 0.9954 0.5000 0.6317; neighbours 1 Ni at 2.39 Å, 2 Co at 2.45 Å, 7 Al at 2.62–2.91 Å
Al ×2 at 0.8007 0.5000 0.4050; neighbours 3 Ni at 2.43 Å, 2 Co at 2.49 Å, 7 Al at 2.68–2.95 Å
Al ×2 at 0.3026 0.0000 0.9084; neighbours 3 Co at 2.39–2.50 Å, 2 Ni at 2.43 Å, 7 Al at 2.67–2.98 Å
Al ×2 at 0.7052 0.0000 0.0965; neighbours 4 Co at 2.40–2.52 Å, 1 Ni at 2.44 Å, 7 Al at 2.70–2.90 Å
Al ×2 at 0.1994 0.5000 0.5946; neighbours 3 Ni at 2.42 Å, 2 Co at 2.49 Å, 7 Al at 2.67–2.96 Å
Al ×2 at 0.9960 0.0000 0.2470; neighbours 2 Co at 2.36 Å, 8 Al at 2.71–2.95 Å
Al ×2 at 0.0007 0.0000 0.7504; neighbours 2 Co at 2.36 Å, 8 Al at 2.70–2.94 Å
Al ×2 at 0.9014 0.0000 0.0290; neighbours 1 Ni at 2.40 Å, 4 Co at 2.54–2.69 Å, 6 Al at 2.59–2.83 Å
Al ×2 at 0.9047 0.0000 0.5276; neighbours 3 Ni at 2.40–2.57 Å, 2 Co at 2.57–2.65 Å, 6 Al at 2.62–2.93 Å
Al ×2 at 0.0954 0.0000 0.4720; neighbours 3 Ni at 2.41–2.57 Å, 2 Co at 2.57–2.65 Å, 6 Al at 2.62–2.93 Å
Al ×2 at 0.0958 0.0000 0.9744; neighbours 3 Co at 2.40–2.68 Å, 2 Ni at 2.58 Å, 6 Al at 2.63–2.94 Å
Co ×2 at 0.8871 0.0000 0.3552; neighbours 10 Al at 2.37–2.77 Å, 1 Ni at 2.78 Å
Co ×2 at 0.3869 0.5000 0.8544; neighbours 10 Al at 2.36–2.75 Å, 1 Ni at 2.79 Å
Co ×2 at 0.6133 0.5000 0.1454; neighbours 10 Al at 2.36–2.75 Å, 1 Co at 2.79 Å
Co ×2 at 0.1128 0.0000 0.6447; neighbours 10 Al at 2.37–2.76 Å, 1 Ni at 2.78 Å
Co ×2 at 0.7937 0.5000 0.0637; neighbours 8 Al at 2.37–2.54 Å, 1 Co at 2.79 Å, 2 Ni at 2.81 Å
Ni ×2 at 0.7928 0.5000 0.5631; neighbours 8 Al at 2.39–2.57 Å, 2 Ni at 2.78 Å, 1 Co at 2.78 Å
Ni ×2 at 0.2077 0.5000 0.4373; neighbours 8 Al at 2.39–2.57 Å, 2 Ni at 2.78 Å, 1 Co at 2.78 Å
Ni ×2 at 0.2056 0.5000 0.9357; neighbours 8 Al at 2.37–2.58 Å, 3 Co at 2.79 Å
Volume 357.5 Å³ per formula unit, formation energy -12.38 eV per formula unit

### SrGa2Te4
Space group I422 (No. 97), 14 atoms in the conventional cell
Cell: a = 8.175 Å, c = 6.672 Å
Sr ×2 at 0.5000 0.5000 0.5000; neighbours 8 Te at 3.45 Å
Ga ×4 at 0.5000 0.0000 0.5000; neighbours 4 Te at 2.63 Å
Te ×8 at 0.6757 0.1757 0.7500; neighbours 2 Ga at 2.63 Å, 2 Sr at 3.45 Å
Volume 222.9 Å³ per formula unit, formation energy -6.18 eV per formula unit

### LiNb3O7F
Space group P1 (No. 1), 12 atoms in the conventional cell
Cell: a = 3.875 Å, b = 3.985 Å, c = 10.615 Å, α = 89.95 °, β = 79.49 °, γ = 90.00 °
Li ×1 at 0.2867 0.5020 0.4079; neighbours 5 O at 1.93–2.01 Å
Nb ×1 at 0.1836 0.0275 0.6164; neighbours 6 O at 1.80–2.33 Å
Nb ×1 at 0.8180 0.9984 0.3458; neighbours 6 O at 1.83–2.26 Å
Nb ×1 at 0.0596 0.9967 0.9818; neighbours 4 O at 1.79–2.08 Å, 2 F at 2.00 Å
O ×1 at 0.1030 0.0019 0.7887; neighbours 2 Nb at 1.80–2.03 Å
O ×1 at 0.1944 0.4935 0.5931; neighbours 2 Nb at 1.87–2.14 Å, 1 Li at 1.93 Å
O ×1 at 0.7103 0.9921 0.5624; neighbours 3 Nb at 2.02–2.26 Å
O ×1 at 0.2946 0.9993 0.3932; neighbours 2 Li at 1.99–2.01 Å, 3 Nb at 2.00–2.33 Å
O ×1 at 0.8124 0.4980 0.3558; neighbours 2 Nb at 1.99 Å, 2 Li at 2.01 Å
O ×1 at 0.9150 0.9978 0.1702; neighbours 2 Nb at 1.83–1.98 Å
O ×1 at 0.5228 0.9957 0.9795; neighbours 2 Nb at 1.79–2.08 Å
F ×1 at 0.0162 0.4969 0.9803; neighbours 2 Nb at 2.00 Å
Volume 161.2 Å³ per formula unit, formation energy -33.11 eV per formula unit